Mixtures of solids and their lowest-energy products at 0 K (computed)

LiBr + AlBr3: no products of lower energy found
ZnI2 + TaI5: no products of lower energy found